Relaxed crystal structures (computed, ±0.04 eV/atom)

Cr2Se3
Space group P-31c (No. 163), 20 atoms in the conventional cell
Cell: a = 6.250 Å, c = 11.528 Å
Cr ×2 at 0.6667 0.3333 0.7500; neighbours 6 Se at 2.52 Å
Cr ×2 at 0.0000 0.0000 0.0000; neighbours 6 Se at 2.51 Å
Cr ×4 at 0.6667 0.3333 0.0083; neighbours 6 Se at 2.50–2.55 Å
Se ×12 at 0.6717 0.6635 0.6228; neighbours 4 Cr at 2.50–2.55 Å
Volume 97.5 Å³ per formula unit, formation energy −0.723 eV/atom

Cr3Se
Space group Immm (No. 71), 8 atoms in the conventional cell
Cell: a = 3.039 Å, b = 3.944 Å, c = 8.367 Å
Cr ×4 at 0.0000 0.0000 0.2448; neighbours 4 Cr at 2.49 Å, 4 Se at 2.55–2.91 Å
Cr ×2 at 0.0000 0.5000 0.0000; neighbours 4 Se at 2.49 Å
Se ×2 at 0.5000 0.0000 0.0000; neighbours 12 Cr at 2.49–2.91 Å
Volume 50.1 Å³ per formula unit, formation energy 0.184 eV/atom

Cr2Se3
Space group P-1 (No. 2), 20 atoms in the conventional cell
Cell: a = 6.833 Å, b = 7.218 Å, c = 8.469 Å, α = 89.64 °, β = 76.29 °, γ = 73.80 °
Cr ×2 at 0.8307 0.6700 0.6697; neighbours 6 Se at 2.50–2.57 Å
Cr ×2 at 0.5218 0.2523 0.4999; neighbours 6 Se at 2.47–2.61 Å
Cr ×2 at 0.8441 0.9258 0.1567; neighbours 6 Se at 2.45–2.60 Å
Cr ×2 at 0.1773 0.5937 0.8451; neighbours 6 Se at 2.43–2.65 Å
Se ×2 at 0.5449 0.9808 0.6914; neighbours 4 Cr at 2.50–2.56 Å
Se ×2 at 0.8792 0.6526 0.3588; neighbours 5 Cr at 2.57–2.65 Å
Se ×2 at 0.2150 0.3166 0.0277; neighbours 4 Cr at 2.51–2.54 Å
Se ×2 at 0.4403 0.5108 0.3029; neighbours 4 Cr at 2.50–2.53 Å
Se ×2 at 0.7751 0.1789 0.9665; neighbours 3 Cr at 2.43–2.46 Å
Se ×2 at 0.1022 0.8505 0.6430; neighbours 4 Cr at 2.47–2.54 Å
Volume 97.2 Å³ per formula unit, formation energy −0.715 eV/atom

CrSe
Space group P4/nmm (No. 129), 4 atoms in the conventional cell, origin choice 2
Cell: a = 3.553 Å, c = 5.995 Å
Cr ×2 at 0.7500 0.2500 0.0000; neighbours 4 Se at 2.43 Å, 4 Cr at 2.51 Å
Se ×2 at 0.7500 0.7500 0.2770; neighbours 4 Cr at 2.43 Å
Volume 37.8 Å³ per formula unit, formation energy −0.398 eV/atom

CrTa3Se6
Space group P6_322 (No. 182), 20 atoms in the conventional cell
Cell: a = 5.955 Å, c = 12.764 Å
Ta ×2 at 0.0000 0.0000 0.5000; neighbours 6 Se at 2.58 Å
Ta ×4 at 0.3333 0.6667 0.5001; neighbours 6 Se at 2.58–2.62 Å
Cr ×2 at 0.3333 0.6667 0.2500; neighbours 6 Se at 2.53 Å
Se ×12 at 0.6665 0.9937 0.6310; neighbours 1 Cr at 2.53 Å, 3 Ta at 2.58–2.62 Å
Volume 196.0 Å³ per formula unit, formation energy −0.943 eV/atom

Cr4Te3Se
Space group P-6m2 (No. 187), 8 atoms in the conventional cell
Cell: a = 3.973 Å, c = 12.624 Å
Cr ×2 at 0.6667 0.3333 0.6139; neighbours 3 Se at 2.71 Å, 3 Te at 2.82 Å, 1 Cr at 3.25 Å
Cr ×2 at 0.6667 0.3333 0.1288; neighbours 6 Te at 2.80 Å, 2 Cr at 3.25 Å
Te ×1 at 0.3333 0.6667 0.0000; neighbours 6 Cr at 2.81 Å
Te ×2 at 0.0000 0.0000 0.7438; neighbours 6 Cr at 2.80–2.82 Å
Se ×1 at 0.3333 0.6667 0.5000; neighbours 6 Cr at 2.71 Å
Volume 172.6 Å³ per formula unit, formation energy −0.283 eV/atom

Cr3Te2Se2
Space group C2/m (No. 12), 14 atoms in the conventional cell
Cell: a = 13.503 Å, b = 3.838 Å, c = 6.556 Å, β = 116.50 °
Cr ×2 at 0.0000 0.0000 0.0000; neighbours 2 Se at 2.54 Å, 4 Te at 2.77 Å
Cr ×4 at 0.7597 0.5000 0.2236; neighbours 3 Se at 2.52 Å, 3 Te at 2.77–2.80 Å
Te ×4 at 0.8693 0.5000 0.6950; neighbours 5 Cr at 2.77–2.80 Å
Se ×4 at 0.6264 0.5000 0.8062; neighbours 4 Cr at 2.52–2.54 Å
Volume 152.0 Å³ per formula unit, formation energy −0.517 eV/atom

CrThSe3
Space group Pnma (No. 62), 20 atoms in the conventional cell
Cell: a = 7.739 Å, b = 9.298 Å, c = 6.459 Å
Th ×4 at 0.3756 0.7500 0.4462; neighbours 9 Se at 2.90–4.01 Å
Cr ×4 at 0.0000 0.5000 0.5000; neighbours 6 Se at 2.52–2.86 Å
Se ×4 at 0.0387 0.7500 0.6436; neighbours 2 Cr at 2.52 Å, 3 Th at 2.90–4.01 Å
Se ×8 at 0.3348 0.0581 0.6676; neighbours 2 Cr at 2.56–2.86 Å, 3 Th at 2.96–3.22 Å
Volume 116.2 Å³ per formula unit, formation energy −1.457 eV/atom